# Relaxed crystal structures (calculated, ±1.2 kcal/mol per atom)

### Sm2Fe17C2
Space group C2/m (No. 12), 42 atoms in the conventional cell
Cell: a = 9.670 Å, b = 8.654 Å, c = 6.498 Å, β = 98.52 °
Sm ×4 at 0.6534 0.0000 0.8360; neighbours 2 C at 2.53 Å, 19 Fe at 3.06–3.36 Å, 2 Sm at 3.90–4.90 Å
Fe ×4 at 0.3442 0.0000 0.6472; neighbours 9 Fe at 2.48–2.67 Å, 3 Sm at 3.06–3.35 Å
Fe ×8 at 0.5980 0.2549 0.1584; neighbours 1 C at 1.92 Å, 9 Fe at 2.47–2.69 Å, 3 Sm at 3.14–3.29 Å
Fe ×4 at 0.9036 0.0000 0.5957; neighbours 13 Fe at 2.39–2.75 Å, 1 Sm at 3.07 Å
Fe ×2 at 0.5000 0.5000 0.0000; neighbours 10 Fe at 2.44–2.65 Å, 2 Sm at 3.36 Å
Fe ×4 at 0.2500 0.2500 0.5000; neighbours 10 Fe at 2.44–2.65 Å, 2 Sm at 3.31 Å
Fe ×4 at 0.5000 0.2142 0.5000; neighbours 10 Fe at 2.44–2.75 Å, 2 Sm at 3.07 Å
Fe ×8 at 0.8578 0.1417 0.2163; neighbours 1 C at 1.87 Å, 10 Fe at 2.44–2.74 Å, 2 Sm at 3.12–3.17 Å
C ×4 at 0.2500 0.7500 0.0000; neighbours 4 Fe at 1.87–1.92 Å, 2 Sm at 2.53 Å
Volume 268.9 Å³ per formula unit, formation energy -10 kcal/mol

---

### Sm4Fe34C3
Space group P-1 (No. 2), 41 atoms in the conventional cell
Cell: a = 6.479 Å, b = 6.484 Å, c = 12.940 Å, α = 83.56 °, β = 83.58 °, γ = 83.55 °
Sm ×2 at 0.3471 0.8361 0.4228; neighbours 2 C at 2.53 Å, 19 Fe at 3.06–3.37 Å, 2 Sm at 3.90–4.89 Å
Sm ×2 at 0.3386 0.8388 0.9247; neighbours 1 C at 2.53 Å, 19 Fe at 3.03–3.33 Å, 3 Sm at 3.92–4.94 Å
Fe ×2 at 0.6569 0.1583 0.3229; neighbours 1 C at 1.92 Å, 9 Fe at 2.47–2.68 Å, 3 Sm at 3.13–3.29 Å
Fe ×2 at 0.6570 0.1570 0.8252; neighbours 1 C at 1.91 Å, 9 Fe at 2.48–2.68 Å, 3 Sm at 3.15–3.24 Å
Fe ×2 at 0.1470 0.1582 0.5786; neighbours 1 C at 1.91 Å, 9 Fe at 2.47–2.68 Å, 3 Sm at 3.14–3.28 Å
Fe ×2 at 0.1507 0.1571 0.0775; neighbours 9 Fe at 2.47–2.66 Å, 3 Sm at 3.08–3.31 Å
Fe ×2 at 0.6558 0.6474 0.5784; neighbours 9 Fe at 2.48–2.67 Å, 3 Sm at 3.06–3.35 Å
Fe ×2 at 0.6567 0.6503 0.0771; neighbours 9 Fe at 2.48–2.66 Å, 3 Sm at 3.07–3.31 Å
Fe ×2 at 0.0973 0.5971 0.2970; neighbours 13 Fe at 2.39–2.76 Å, 1 Sm at 3.06 Å
Fe ×2 at 0.0952 0.5948 0.7997; neighbours 13 Fe at 2.39–2.75 Å, 1 Sm at 3.05 Å
Fe ×1 at 0.0000 0.5000 0.5000; neighbours 10 Fe at 2.44–2.65 Å, 2 Sm at 3.30 Å
Fe ×1 at 0.0000 0.5000 0.0000; neighbours 10 Fe at 2.43–2.62 Å, 2 Sm at 3.27 Å
Fe ×2 at 0.4991 0.4995 0.7507; neighbours 10 Fe at 2.43–2.64 Å, 2 Sm at 3.30–3.33 Å
Fe ×2 at 0.0005 0.9988 0.7516; neighbours 10 Fe at 2.43–2.65 Å, 2 Sm at 3.31–3.37 Å
Fe ×2 at 0.2829 0.2157 0.7510; neighbours 1 C at 1.87 Å, 10 Fe at 2.43–2.73 Å, 2 Sm at 3.11–3.15 Å
Fe ×2 at 0.2846 0.2168 0.2493; neighbours 1 C at 1.87 Å, 10 Fe at 2.43–2.73 Å, 2 Sm at 3.15–3.17 Å
Fe ×2 at 0.9996 0.7834 0.6086; neighbours 1 C at 1.87 Å, 10 Fe at 2.44–2.74 Å, 2 Sm at 3.12–3.17 Å
Fe ×2 at 0.9998 0.7890 0.1048; neighbours 10 Fe at 2.43–2.76 Å, 2 Sm at 3.03–3.09 Å
Fe ×2 at 0.7144 0.5000 0.3926; neighbours 10 Fe at 2.43–2.75 Å, 2 Sm at 3.06 Å
Fe ×2 at 0.7117 0.4998 0.8947; neighbours 10 Fe at 2.43–2.75 Å, 2 Sm at 3.04–3.10 Å
C ×2 at 0.4997 1.0000 0.7514; neighbours 4 Fe at 1.87–1.92 Å, 2 Sm at 2.53 Å
C ×1 at 0.0000 0.0000 0.5000; neighbours 4 Fe at 1.87–1.91 Å, 2 Sm at 2.53 Å
Volume 534.0 Å³ per formula unit, formation energy -10 kcal/mol

---

### Sm2Fe14C
Space group P4_2/mnm (No. 136), 68 atoms in the conventional cell
Cell: a = 8.736 Å, c = 11.855 Å
Sm ×4 at 0.7398 0.2602 0.5000; neighbours 16 Fe at 2.99–3.22 Å, 2 C at 3.36 Å, 2 Sm at 3.67 Å
Sm ×4 at 0.1435 0.1435 0.5000; neighbours 1 C at 2.82 Å, 16 Fe at 3.02–3.36 Å, 3 Sm at 3.55–3.67 Å
Fe ×4 at 0.5000 0.0000 0.5000; neighbours 8 Fe at 2.44–2.51 Å, 4 Sm at 3.09–3.36 Å
Fe ×4 at 0.0000 0.0000 0.1073; neighbours 2 C at 2.03 Å, 9 Fe at 2.47–2.79 Å, 2 Sm at 3.22 Å
Fe ×8 at 0.6833 0.3167 0.2549; neighbours 12 Fe at 2.62–2.79 Å, 2 Sm at 2.99–3.06 Å
Fe ×8 at 0.9028 0.0972 0.2943; neighbours 9 Fe at 2.37–2.75 Å, 3 Sm at 3.16–3.24 Å
Fe ×16 at 0.6415 0.0353 0.3241; neighbours 10 Fe at 2.37–2.62 Å, 2 Sm at 2.99–3.21 Å
Fe ×16 at 0.4352 0.2258 0.3781; neighbours 1 C at 2.01 Å, 10 Fe at 2.46–2.89 Å, 2 Sm at 3.02–3.04 Å
C ×4 at 0.3716 0.3716 0.5000; neighbours 6 Fe at 2.01–2.03 Å, 3 Sm at 2.82–3.36 Å
Volume 226.2 Å³ per formula unit, formation energy -8 kcal/mol

---

### SmTiFe11C
Space group Imm2 (No. 44), 28 atoms in the conventional cell
Cell: a = 4.881 Å, b = 8.579 Å, c = 8.507 Å
Sm ×2 at 0.5000 0.5000 0.4935; neighbours 2 C at 2.44 Å, 19 Fe at 2.98–3.30 Å, 1 Ti at 3.17 Å, 2 Sm at 4.88 Å
Ti ×2 at 0.5000 0.5000 0.8664; neighbours 13 Fe at 2.36–2.95 Å, 1 Sm at 3.17 Å
Fe ×2 at 0.0000 0.5000 0.2738; neighbours 1 C at 1.91 Å, 10 Fe at 2.46–2.71 Å, 2 Sm at 3.07 Å
Fe ×2 at 0.0000 0.5000 0.7234; neighbours 1 C at 1.91 Å, 8 Fe at 2.49–2.67 Å, 2 Ti at 2.73 Å, 2 Sm at 3.13 Å
Fe ×4 at 0.5000 0.2209 0.0021; neighbours 1 C at 1.89 Å, 9 Fe at 2.44–2.71 Å, 1 Ti at 2.66 Å, 2 Sm at 3.09 Å
Fe ×8 at 0.7490 0.2521 0.2491; neighbours 9 Fe at 2.43–2.64 Å, 1 Ti at 2.68 Å, 2 Sm at 3.21–3.30 Å
Fe ×2 at 0.5000 0.5000 0.1434; neighbours 1 Ti at 2.36 Å, 12 Fe at 2.61–2.98 Å, 1 Sm at 2.98 Å
Fe ×4 at 0.0000 0.6410 0.0001; neighbours 11 Fe at 2.42–2.98 Å, 2 Ti at 2.95 Å, 1 Sm at 3.08 Å
C ×2 at 0.0000 0.5000 0.4985; neighbours 4 Fe at 1.89–1.91 Å, 2 Sm at 2.44 Å
Volume 178.1 Å³ per formula unit, formation energy -14 kcal/mol